## Relaxed crystal structures (calculated, machine-learned potential, ±0.05 eV/atom)

### TaN
Space group F-43m (No. 216), 8 atoms in the conventional cell
Cell: a = 4.721 Å
Ta ×4 at 0.7500 0.2500 0.2500; neighbours 4 N at 2.04 Å
N ×4 at 0.0000 0.0000 0.0000; neighbours 4 Ta at 2.04 Å
Volume 26.3 Å³ per formula unit, formation energy −0.661 eV/atom

### Ta2N
Space group P-3m1 (No. 164), 3 atoms in the conventional cell
Cell: a = 3.072 Å, c = 4.880 Å
Ta ×2 at 0.6667 0.3333 0.7435; neighbours 3 N at 2.17 Å
N ×1 at 0.0000 0.0000 0.0000; neighbours 6 Ta at 2.17 Å
Volume 39.9 Å³ per formula unit, formation energy −0.884 eV/atom

### TaN
Space group P1 (No. 1), 100 atoms in the conventional cell
Cell: a = 10.411 Å, b = 10.556 Å, c = 11.054 Å, α = 91.70 °, β = 92.16 °, γ = 90.34 °
Ta: neighbours 2 to 7 N at 1.96–3.00 Å, 0 to 4 Ta at 2.65–2.89 Å
N: neighbours 3 to 6 Ta at 1.96–3.00 Å, 0 to 1 N at 1.47 Å
Volume 24.3 Å³ per formula unit, formation energy −0.712 eV/atom

### TaN2
Space group P6_3/mmc (No. 194), 6 atoms in the conventional cell
Cell: a = 3.047 Å, c = 7.707 Å
Ta ×2 at 0.3333 0.6667 0.7500; neighbours 6 N at 2.14 Å
N ×4 at 0.0000 0.0000 0.9079; neighbours 1 N at 1.42 Å, 3 Ta at 2.14 Å
Volume 31.0 Å³ per formula unit, formation energy −0.397 eV/atom